## Crystal structures (computed, from a machine-learned potential, ±0.05 eV/atom)

CaMg14C
Space group P1 (No. 1), 16 atoms in the conventional cell
Cell: a = 5.985 Å, b = 6.001 Å, c = 11.344 Å, α = 82.52 °, β = 75.78 °, γ = 64.26 °
Ca ×1 at 0.7760 0.5399 0.1161
Mg ×1 at 0.7498 0.2923 0.6544
Mg ×1 at 0.2554 0.7995 0.6543
Mg ×1 at 0.3839 0.5314 0.9081
Mg ×1 at 0.2884 0.2969 0.5744
Mg ×1 at 0.4318 0.1614 0.1240
Mg ×1 at 0.7910 0.7995 0.5742
Mg ×1 at 0.0957 0.0854 0.3878
Mg ×1 at 0.4193 0.0337 0.8450
Mg ×1 at 0.6058 0.5675 0.4045
Mg ×1 at 0.9273 0.5389 0.8136
Mg ×1 at 0.6387 0.0273 0.3295
Mg ×1 at 0.8914 0.0348 0.9067
Mg ×1 at 0.1860 0.5705 0.3270
Mg ×1 at 0.1481 0.8855 0.1241
C ×1 at 0.4115 0.8356 0.2564
Volume 355.6 Å³ per formula unit, formation energy 0.067 eV/atom

---

CaMg14CO16
Space group Pm (No. 6), 32 atoms in the conventional cell
Cell: a = 4.207 Å, b = 8.685 Å, c = 8.437 Å, β = 90.56 °
Ca ×1 at 0.9925 0.0000 0.9934
Mg ×1 at 0.9959 0.5000 0.0041
Mg ×1 at 0.9984 0.5000 0.4935
Mg ×1 at 0.4793 0.0000 0.7422
Mg ×1 at 0.5040 0.0000 0.2593
Mg ×1 at 0.4947 0.5000 0.7496
Mg ×1 at 0.4983 0.5000 0.2490
Mg ×2 at 0.4954 0.2553 0.9996
Mg ×2 at 0.4987 0.2614 0.4996
Mg ×2 at 0.9945 0.2683 0.7434
Mg ×2 at 0.9996 0.2415 0.2602
C ×1 at 0.9643 0.0000 0.5533
O ×2 at 0.9955 0.2622 0.9936
O ×2 at 0.9994 0.2732 0.5025
O ×2 at 0.4927 0.2477 0.7461
O ×2 at 0.4991 0.2447 0.2527
O ×1 at 0.4923 0.0000 0.9831
O ×1 at 0.6567 0.0000 0.5154
O ×1 at 0.4959 0.5000 0.9993
O ×1 at 0.4984 0.5000 0.4995
O ×1 at 0.9808 0.0000 0.7197
O ×1 at 0.0056 0.0000 0.2441
O ×1 at 0.9946 0.5000 0.7520
O ×1 at 0.9983 0.5000 0.2473
Volume 308.3 Å³ per formula unit, formation energy -2.824 eV/atom

---

CaMg14CO16
Space group P4mm (No. 99), 32 atoms in the conventional cell
Cell: a = 8.593 Å, c = 4.199 Å
Ca ×1 at 0.0000 0.0000 0.0018
Mg ×2 at 0.5000 0.0000 0.0027
Mg ×4 at 0.2547 0.0000 0.5017
Mg ×4 at 0.2353 0.5000 0.5050
Mg ×4 at 0.2572 0.2572 0.0011
C ×1 at 0.5000 0.5000 0.0741
O ×4 at 0.0000 0.2617 0.0018
O ×4 at 0.5000 0.2363 0.0012
O ×4 at 0.2547 0.2547 0.5018
O ×1 at 0.0000 0.0000 0.5018
O ×2 at 0.5000 0.0000 0.5022
O ×1 at 0.5000 0.5000 0.3619
Volume 310.0 Å³ per formula unit, formation energy -2.824 eV/atom

## Crystal structures (±3 kJ/mol per atom)

CaMg5C6O18
Space group P-3 (No. 147), 30 atoms in the conventional cell
Cell: a = 4.669 Å, c = 15.271 Å
Ca ×1 at 0.0000 0.0000 0.0000; neighbours 6 O at 2.34 Å
Mg ×2 at 0.3333 0.6667 0.1792; neighbours 6 O at 2.05–2.10 Å
Mg ×1 at 0.0000 0.0000 0.5000; neighbours 6 O at 2.11 Å
Mg ×2 at 0.3333 0.6667 0.6611; neighbours 6 O at 2.10 Å
C ×2 at 0.3333 0.6667 0.9026; neighbours 3 O at 1.28 Å
C ×2 at 0.6667 0.3333 0.5805; neighbours 3 O at 1.28 Å
C ×2 at 0.0000 0.0000 0.2584; neighbours 3 O at 1.28 Å
O ×6 at 0.7266 0.0025 0.2584; neighbours 1 C at 1.28 Å, 2 Mg at 2.10 Å
O ×6 at 0.0443 0.6330 0.9039; neighbours 1 C at 1.28 Å, 1 Mg at 2.05 Å, 1 Ca at 2.34 Å
O ×6 at 0.3918 0.3332 0.5805; neighbours 1 C at 1.28 Å, 2 Mg at 2.11 Å
Volume 288.4 Å³ per formula unit, formation energy -6831 kJ/mol

CaMg2C3O9
Space group C2/c (No. 15), 60 atoms in the conventional cell
Cell: a = 8.160 Å, b = 14.290 Å, c = 5.885 Å, β = 117.72 °
Ca ×4 at 0.7500 0.7500 0.0000; neighbours 6 O at 2.26–2.34 Å
Mg ×8 at 0.2507 0.9165 0.0014; neighbours 6 O at 2.06–2.20 Å
C ×4 at 0.0000 0.4237 0.7500; neighbours 3 O at 1.28 Å
C ×4 at 0.5000 0.5735 0.7500; neighbours 3 O at 1.27–1.29 Å
C ×4 at 0.0000 0.7464 0.7500; neighbours 3 O at 1.28 Å
O ×8 at 0.3745 0.8779 0.7759; neighbours 1 C at 1.28 Å, 1 Mg at 2.08 Å, 1 Ca at 2.34 Å
O ×8 at 0.3630 0.5293 0.7512; neighbours 1 C at 1.29 Å, 2 Mg at 2.09–2.20 Å
O ×8 at 0.8562 0.7014 0.7220; neighbours 1 C at 1.28 Å, 1 Mg at 2.06 Å, 1 Ca at 2.29 Å
O ×4 at 0.0000 0.4867 0.2500; neighbours 1 C at 1.28 Å, 2 Mg at 2.13 Å
O ×4 at 0.5000 0.6632 0.2500; neighbours 1 C at 1.29 Å, 2 Mg at 2.20 Å
O ×4 at 0.0000 0.8376 0.2500; neighbours 1 C at 1.27 Å, 2 Ca at 2.26 Å
Volume 151.9 Å³ per formula unit, formation energy -3434 kJ/mol

Ca3MgC4O12
Space group R-3 (No. 148), 60 atoms in the conventional cell
Cell: a = 4.882 Å, c = 32.861 Å
Ca ×6 at 0.3333 0.6667 0.4113; neighbours 6 O at 2.33–2.39 Å
Ca ×3 at 0.0000 0.0000 0.5000; neighbours 6 O at 2.34 Å
Mg ×3 at 0.6667 0.3333 0.3333; neighbours 6 O at 2.08 Å
C ×6 at 0.0000 0.0000 0.6304; neighbours 3 O at 1.28 Å
C ×6 at 0.6667 0.3333 0.4562; neighbours 3 O at 1.28 Å
O ×18 at 0.9326 0.3402 0.4562; neighbours 1 C at 1.28 Å, 2 Ca at 2.33 Å
O ×18 at 0.2394 0.9581 0.6299; neighbours 1 C at 1.28 Å, 1 Mg at 2.08 Å, 1 Ca at 2.39 Å
Volume 226.1 Å³ per formula unit, formation energy -4785 kJ/mol